## Lowest-energy products of mixtures of solids, 0 K (calculated, machine-learned potential)

4 EuF3 + Zr = 3 EuF2 + EuZrF6
Formation energies (kcal/mol): EuF3 -384.5; Zr 0.0; EuF2 -288.1; EuZrF6 -754.6.
ΔE = 3×(-288.1) + 1×(-754.6) − 4×(-384.5) − 1×(0.0) ≈ -81 ± 8 kcal/mol

ErN + NdN: no products of lower energy found

DyBr3 + AcBr3: no products of lower energy found

VF5 + CoF3: no products of lower energy found

SnI2 + AgI: no products of lower energy found

AsBr3 + Ho = As + HoBr3
Formation energies (kcal/mol): AsBr3 -45; Ho 0; As 0; HoBr3 -188.
ΔE = 1×(0) + 1×(-188) − 1×(-45) − 1×(0) = -143 ± 2 kcal/mol

5 Rb2Se + 8 CuSe = 7 RbSe + Rb3Cu8Se6
Formation energies (kcal/mol): Rb2Se -86.43; CuSe -9.99; RbSe -51.69; Rb3Cu8Se6 -243.56.
ΔE = 7×(-51.69) + 1×(-243.56) − 5×(-86.43) − 8×(-9.99) ≈ -93 ± 20 kcal/mol

PdF4 + CoF3: no products of lower energy found

CeN + ScN: no products of lower energy found
PrCl3 + Pb: no products of lower energy found
SnS2 + Sb2S3: no products of lower energy found
ErCl3 + IrCl3: no products of lower energy found
ErF3 + GaF3: no products of lower energy found
CrN + Pm → Cr + PmN   -202 ± 20 kJ/mol
3 SiF4 + 4 Pr → 3 Si + 4 PrF3   -1836 ± 40 kJ/mol
Hg2Br2 + Ca → 2 Hg + CaBr2   -481 ± 10 kJ/mol

K2Se + La2Se3: no products of lower energy found

3 GeS2 + 4 Tb -> 3 Ge + 2 Tb2S3
Formation energies (eV): GeS2 -1.32; Tb 0.00; Ge 0.00; Tb2S3 -11.98.
ΔE = 3×(0.00) + 2×(-11.98) − 3×(-1.32) − 4×(0.00) = -20.00 ± 0.4 eV

Ce2S3 + Ru: no products of lower energy found

3 HgCl2 + U -> Hg + Hg2Cl2 + UCl4
Formation energies (eV): HgCl2 -2.383; U 0.000; Hg 0.000; Hg2Cl2 -2.727; UCl4 -10.701.
ΔE = 1×(0.000) + 1×(-2.727) + 1×(-10.701) − 3×(-2.383) − 1×(0.000) ≈ -6.28 ± 0.2 eV

Tl2S + P2S5 -> 2 TlPS3
Formation energies (eV): Tl2S -0.87; P2S5 -1.40; TlPS3 -1.87.
ΔE = 2×(-1.87) − 1×(-0.87) − 1×(-1.40) = -1.47 ± 0.2 eV

HfBr4 + LiBr: no products of lower energy found

ZrCl4 + 4 K -> Zr + 4 KCl
Formation energies (eV): ZrCl4 -10.244; K 0.000; Zr 0.000; KCl -4.528.
ΔE = 1×(0.000) + 4×(-4.528) − 1×(-10.244) − 4×(0.000) ≈ -7.87 ± 0.18 eV

PrF3 + NaF -> NaPrF4
Formation energies (eV): PrF3 -17.62; NaF -5.97; NaPrF4 -23.64.
ΔE = 1×(-23.64) − 1×(-17.62) − 1×(-5.97) = -0.05 ± 0.04 eV

Ho2Te3 + MnTe: no products of lower energy found

KI + CaI2 -> KCaI3
Formation energies (eV): KI -3.41; CaI2 -5.57; KCaI3 -9.01.
ΔE = 1×(-9.01) − 1×(-3.41) − 1×(-5.57) = -0.03 ± 0.04 eV

Np2S5 + 6 K → 3 K2S + 2 NpS   -7.99 ± 1.1 eV
PuF4 + FeF3: no products of lower energy found
TbI3 + MnI2: no products of lower energy found
3 SnTe + 2 Pr → 3 Sn + Pr2Te3   -6.84 ± 0.3 eV
BeI2 + PdI2: no products of lower energy found
Tl2O + Re2O7 → 2 TlReO4   -2.86 ± 0.2 eV
MoS2 + RuS2: no products of lower energy found
Eu2O3 + CdO: no products of lower energy found